# Crystal structures (calculated, ±0.05 eV/atom)

### TbMnSi
Space group P4/nmm (No. 129), 6 atoms in the conventional cell
Cell: a = 3.944 Å, c = 7.118 Å
Tb ×2; neighbours 5 Si at 2.93–3.21 Å, 4 Mn at 3.11 Å, 8 Tb at 3.63–3.94 Å
Mn ×2; neighbours 4 Si at 2.48 Å, 4 Mn at 2.79 Å, 4 Tb at 3.11 Å
Si ×2; neighbours 4 Mn at 2.48 Å, 5 Tb at 2.93–3.21 Å
Volume 55.4 Å³ per formula unit, formation energy -0.616 eV/atom
Same arrangement of atoms: NaAlSi, KMgSb, KMgBi

### Fe3Te3ClO10
Space group P2_1/c (No. 14), 68 atoms in the conventional cell
Cell: a = 4.899 Å, b = 16.161 Å, c = 12.880 Å, β = 110.05 °
Fe ×4; neighbours 6 O at 1.93–2.12 Å
Fe ×4; neighbours 6 O at 1.96–2.06 Å
Fe ×4; neighbours 6 O at 1.97–2.10 Å
Te ×4; neighbours 3 O at 1.86–1.96 Å, 1 Cl at 2.85 Å
Te ×4; neighbours 3 O at 1.83–1.94 Å
Te ×4; neighbours 4 O at 1.82–2.39 Å, 1 Cl at 2.86 Å
Cl ×4; neighbours 2 Te at 2.85 Å
O ×4; neighbours 1 Te at 1.86 Å, 1 Fe at 1.98 Å
O ×4; neighbours 1 Te at 1.96 Å, 2 Fe at 1.98–2.01 Å
O ×4; neighbours 2 Te at 1.88–2.39 Å, 1 Fe at 1.97 Å
O ×4; neighbours 1 Te at 1.94 Å, 2 Fe at 2.01–2.12 Å
O ×4; neighbours 1 Te at 1.83 Å, 1 Fe at 1.95 Å
O ×4; neighbours 1 Te at 1.91 Å, 2 Fe at 2.02–2.10 Å
O ×4; neighbours 4 Fe at 1.96–2.08 Å
O ×4; neighbours 1 Te at 1.96 Å, 2 Fe at 2.03 Å
O ×4; neighbours 1 Te at 1.82 Å, 1 Fe at 1.93 Å
O ×4; neighbours 1 Te at 1.96 Å, 2 Fe at 1.97–2.09 Å
Volume 239.5 Å³ per formula unit, formation energy -1.372 eV/atom

### Pd2CdSn
Space group Imm2 (No. 44), 8 atoms in the conventional cell
Cell: a = 3.150 Å, b = 8.226 Å, c = 5.416 Å
Cd ×2; neighbours 6 Pd at 2.72–2.77 Å, 4 Sn at 3.08–3.19 Å, 2 Cd at 3.15 Å
Sn ×2; neighbours 6 Pd at 2.72–2.75 Å, 4 Cd at 3.08–3.19 Å, 2 Sn at 3.15 Å
Pd ×4; neighbours 3 Sn at 2.72–2.75 Å, 3 Cd at 2.72–2.77 Å, 6 Pd at 3.13–3.15 Å
Volume 70.2 Å³ per formula unit, formation energy -0.440 eV/atom

### ErCoGe2
Space group Cmcm (No. 63), 16 atoms in the conventional cell
Cell: a = 4.061 Å, b = 16.606 Å, c = 4.071 Å
Er ×4; neighbours 10 Ge at 3.07–3.27 Å, 5 Co at 3.09–3.50 Å, 6 Er at 4.06–4.20 Å
Co ×4; neighbours 5 Ge at 2.24–2.36 Å, 5 Er at 3.09–3.50 Å
Ge ×4; neighbours 1 Co at 2.24 Å, 2 Ge at 2.50 Å, 6 Er at 3.08–3.27 Å
Ge ×4; neighbours 4 Co at 2.35 Å, 4 Ge at 2.87 Å, 4 Er at 3.07–3.09 Å
Volume 68.6 Å³ per formula unit, formation energy -0.679 eV/atom

### CsNdZnTe3
Space group Cmcm (No. 63), 24 atoms in the conventional cell
Cell: a = 4.444 Å, b = 16.600 Å, c = 11.812 Å
Cs ×4; neighbours 8 Te at 3.78–4.17 Å, 2 Zn at 4.23 Å, 2 Cs at 4.44 Å, 6 Nd at 5.18–5.48 Å
Nd ×4; neighbours 6 Te at 3.11–3.13 Å, 4 Zn at 3.75 Å, 2 Nd at 4.44 Å, 6 Cs at 5.18–5.48 Å
Zn ×4; neighbours 4 Te at 2.65–2.77 Å, 4 Nd at 3.75 Å, 2 Cs at 4.23 Å
Te ×8; neighbours 1 Zn at 2.65 Å, 2 Nd at 3.13 Å, 3 Cs at 3.82–4.17 Å
Te ×4; neighbours 2 Zn at 2.77 Å, 2 Nd at 3.11 Å, 2 Cs at 3.78 Å
Volume 217.9 Å³ per formula unit, formation energy -1.318 eV/atom

### MnO2
Space group Cm (No. 8), 96 atoms in the conventional cell
Cell: a = 8.637 Å, b = 5.696 Å, c = 18.465 Å, β = 90.40 °
Mn ×4; neighbours 6 O at 1.79–1.98 Å, 2 Mn at 2.71–2.77 Å
Mn ×2; neighbours 6 O at 1.82–1.92 Å, 3 Mn at 2.58–2.79 Å
Mn ×2; neighbours 6 O at 1.87–1.93 Å
Mn ×4; neighbours 6 O at 1.86–1.92 Å, 1 Mn at 2.79 Å
Mn ×2; neighbours 6 O at 1.83–2.13 Å, 1 Mn at 2.58 Å
Mn ×2; neighbours 6 O at 1.87–1.91 Å
Mn ×4; neighbours 6 O at 1.86–1.91 Å
Mn ×2; neighbours 6 O at 1.87–1.93 Å
Mn ×4; neighbours 6 O at 1.79–1.96 Å, 1 Mn at 2.72 Å
Mn ×2; neighbours 6 O at 1.85–1.95 Å
Mn ×2; neighbours 6 O at 1.85–1.92 Å, 3 Mn at 2.60–2.77 Å
Mn ×2; neighbours 6 O at 1.80–2.14 Å, 1 Mn at 2.60 Å
O ×4; neighbours 3 Mn at 1.90–1.93 Å
O ×2; neighbours 2 Mn at 1.79 Å
O ×2; neighbours 3 Mn at 1.85–1.88 Å
O ×2; neighbours 4 Mn at 1.92–2.13 Å
O ×4; neighbours 3 Mn at 1.91 Å
O ×4; neighbours 3 Mn at 1.87–1.93 Å
O ×2; neighbours 3 Mn at 1.86–1.93 Å
O ×2; neighbours 3 Mn at 1.80–1.98 Å
O ×2; neighbours 3 Mn at 1.82–1.91 Å
O ×4; neighbours 3 Mn at 1.87–1.91 Å
O ×2; neighbours 3 Mn at 1.87–1.93 Å
O ×4; neighbours 3 Mn at 1.87–1.89 Å
O ×2; neighbours 3 Mn at 1.87 Å
O ×2; neighbours 3 Mn at 1.83–1.92 Å
O ×2; neighbours 3 Mn at 1.87 Å
O ×2; neighbours 3 Mn at 1.86–1.95 Å
O ×4; neighbours 3 Mn at 1.87–1.89 Å
O ×4; neighbours 3 Mn at 1.87–1.89 Å
O ×2; neighbours 2 Mn at 1.79 Å
O ×2; neighbours 3 Mn at 1.87–1.89 Å
O ×2; neighbours 3 Mn at 1.84–1.91 Å
O ×2; neighbours 4 Mn at 1.88–2.14 Å
O ×4; neighbours 3 Mn at 1.87–1.94 Å
O ×2; neighbours 3 Mn at 1.85–1.92 Å
Volume 28.4 Å³ per formula unit, formation energy -1.765 eV/atom

---

# Crystal structures (±0.03 eV/atom)

NaCu5S3
Space group P6_322 (No. 182), 18 atoms in the conventional cell
Cell: a = 7.125 Å, c = 6.972 Å
Na ×2 at 0.0000 0.0000 0.7500
Cu ×6 at 0.7856 0.2144 0.7500
Cu ×4 at 0.3333 0.6667 0.9442
S ×6 at 0.0000 0.3465 0.5000
Volume 153.3 Å³ per formula unit, formation energy -0.291 eV/atom

---

Na3CoO3
Space group P2_1/c (No. 14), 28 atoms in the conventional cell
Cell: a = 6.497 Å, b = 5.954 Å, c = 9.685 Å, β = 93.21 °
Na ×4 at 0.5806 0.1385 0.6570
Na ×4 at 0.8620 0.7847 0.8161
Na ×4 at 0.8665 0.3081 0.9154
Co ×4 at 0.6734 0.6009 0.5688
O ×4 at 0.6114 0.0362 0.8881
O ×4 at 0.7612 0.8792 0.5327
O ×4 at 0.8306 0.4411 0.6899
Volume 93.5 Å³ per formula unit, formation energy -1.513 eV/atom